# Relaxed crystal structures (computed, machine-learned potential, ±3 kJ/mol per atom)

Pb2MnV2O9
Space group P2_1/m (No. 11), 28 atoms in the conventional cell
Cell: a = 8.120 Å, b = 5.740 Å, c = 8.938 Å, β = 113.91 °
Mn ×2 at 0.5000 0.0000 0.5000
V ×2 at 0.0833 0.2500 0.3154
V ×2 at 0.4938 0.2500 0.1845
Pb ×2 at 0.7885 0.2500 0.8772
Pb ×2 at 0.2033 0.2500 0.7698
O ×4 at 0.0086 0.0075 0.1943
O ×2 at 0.9988 0.2500 0.4528
O ×2 at 0.3318 0.2500 0.4124
O ×2 at 0.2709 0.2500 0.0569
O ×4 at 0.4582 0.0030 0.6944
O ×2 at 0.6161 0.2500 0.0748
O ×2 at 0.6601 0.2500 0.5848
Volume 190.4 Å³ per formula unit, formation energy −2648 kJ/mol

Pb2MnV2O8
Space group P2_1 (No. 4), 26 atoms in the conventional cell
Cell: a = 6.781 Å, b = 6.404 Å, c = 9.098 Å, β = 110.60 °
Mn ×2 at 0.8817 0.0704 0.0073
V ×2 at 0.6935 0.6661 0.1278
V ×2 at 0.2284 0.8181 0.3481
Pb ×2 at 0.4504 0.6952 0.7441
Pb ×2 at 0.8517 0.8355 0.5661
O ×2 at 0.1364 0.7036 0.4908
O ×2 at 0.4599 0.9285 0.4549
O ×2 at 0.4374 0.6223 0.0040
O ×2 at 0.8342 0.7386 0.0066
O ×2 at 0.0785 0.0182 0.2399
O ×2 at 0.7524 0.1127 0.7654
O ×2 at 0.7037 0.8520 0.2638
O ×2 at 0.1998 0.9388 0.7780
Volume 184.9 Å³ per formula unit, formation energy −2528 kJ/mol

---

# Relaxed crystal structures (±0.03 eV per atom)

Pb2MnWO6
Space group Pnma (No. 62), 40 atoms in the conventional cell
Cell: a = 11.686 Å, b = 7.958 Å, c = 5.817 Å
Mn ×4 at 0.3846 0.7500 0.7410
Pb ×8 at 0.3488 0.4927 0.2071
W ×4 at 0.3847 0.2500 0.7490
O ×4 at 0.4941 0.2500 0.9811
O ×4 at 0.2464 0.2500 0.5633
O ×4 at 0.5180 0.7500 0.4905
O ×8 at 0.6407 0.5127 0.2132
O ×4 at 0.2324 0.7500 0.5447
Volume 135.2 Å³ per formula unit, formation energy -18.30 eV per formula unit

PrMnO3
Space group Pnma (No. 62), 20 atoms in the conventional cell
Cell: a = 5.819 Å, b = 7.549 Å, c = 5.416 Å
Pr ×4 at 0.4311 0.7500 0.0135
Mn ×4 at 0.5000 0.5000 0.5000
O ×8 at 0.8180 0.4552 0.7116
O ×4 at 0.9768 0.2500 0.0884
Volume 59.5 Å³ per formula unit, formation energy -14.98 eV per formula unit